# Crystal structures (computed, ±3 kJ/mol per atom)

### Mg2CoWO6
Space group R3 (No. 146), 30 atoms in the conventional cell
Cell: a = 5.122 Å, c = 13.818 Å
Mg ×3 at 0.0000 0.0000 0.7824; neighbours 6 O at 2.07–2.12 Å
Mg ×3 at 0.3333 0.6667 0.9455; neighbours 6 O at 1.99–2.19 Å
Co ×3 at 0.6667 0.3333 0.8298; neighbours 6 O at 2.00–2.25 Å
W ×3 at 0.0000 0.0000 0.9865; neighbours 6 O at 1.86–1.99 Å
O ×9 at 0.7110 0.7070 0.8912; neighbours 2 Mg at 1.99–2.12 Å, 1 W at 1.99 Å, 1 Co at 2.00 Å
O ×9 at 0.6362 0.9995 0.7178; neighbours 1 W at 1.86 Å, 2 Mg at 2.07–2.19 Å, 1 Co at 2.25 Å
Volume 104.7 Å³ per formula unit, formation energy -2328 kJ/mol

### MgCo2W2O8
Space group P1 (No. 1), 13 atoms in the conventional cell
Cell: a = 4.955 Å, b = 5.086 Å, c = 5.897 Å, α = 81.48 °, β = 88.55 °, γ = 85.43 °
Mg ×1 at 0.7776 0.0339 0.5921; neighbours 6 O at 1.99–2.12 Å
Co ×1 at 0.1894 0.4567 0.3086; neighbours 5 O at 2.01–2.17 Å
Co ×1 at 0.8162 0.5284 0.7132; neighbours 5 O at 1.98–2.16 Å
W ×1 at 0.2791 0.0080 0.8772; neighbours 6 O at 1.80–2.07 Å, 1 W at 2.60 Å
W ×1 at 0.7038 0.9814 0.1331; neighbours 6 O at 1.79–2.14 Å, 1 W at 2.60 Å
O ×1 at 0.8846 0.7432 0.3906; neighbours 1 W at 1.98 Å, 1 Mg at 2.06 Å, 2 Co at 2.08–2.11 Å
O ×1 at 0.5701 0.2114 0.3169; neighbours 1 W at 1.79 Å, 1 Mg at 2.00 Å, 1 Co at 2.17 Å
O ×1 at 0.0864 0.2540 0.6156; neighbours 1 Mg at 1.99 Å, 2 Co at 1.99–2.02 Å, 1 W at 2.04 Å
O ×1 at 0.4529 0.7953 0.6935; neighbours 1 W at 1.80 Å, 1 Mg at 2.11 Å, 1 Co at 2.16 Å
O ×1 at 0.9306 0.8067 0.8950; neighbours 1 Co at 2.02 Å, 2 W at 2.04–2.07 Å, 1 Mg at 2.10 Å
O ×1 at 0.5852 0.2410 0.8450; neighbours 1 Co at 1.98 Å, 2 W at 1.99–2.06 Å, 1 Mg at 2.12 Å
O ×1 at 0.4140 0.7430 0.1508; neighbours 2 W at 1.94–2.03 Å, 1 Co at 2.01 Å
O ×1 at 0.0602 0.1971 0.0933; neighbours 2 W at 1.96–2.14 Å, 1 Co at 2.11 Å
Volume 146.5 Å³ per formula unit, formation energy -2416 kJ/mol

### MgZn2CoWO6
Space group P1 (No. 1), 11 atoms in the conventional cell
Cell: a = 5.319 Å, b = 5.428 Å, c = 5.476 Å, α = 77.39 °, β = 66.26 °, γ = 61.69 °
Mg ×1 at 0.6380 0.9530 0.5359; neighbours 5 O at 1.94–2.10 Å
Zn ×1 at 0.5186 0.6380 0.2999; neighbours 4 O at 1.93–2.11 Å
Zn ×1 at 0.3779 0.3715 0.8890; neighbours 3 O at 1.93–2.01 Å, 1 Co at 2.37 Å
Co ×1 at 0.1468 0.3324 0.3569; neighbours 4 O at 1.96–2.16 Å, 1 Zn at 2.37 Å
W ×1 at 0.0192 0.9915 0.9626; neighbours 6 O at 1.86–2.11 Å
O ×1 at 0.1908 0.2454 0.7216; neighbours 1 W at 1.98 Å, 1 Zn at 1.99 Å, 1 Co at 2.03 Å, 1 Mg at 2.10 Å
O ×1 at 0.8877 0.6928 0.2282; neighbours 1 Co at 1.96 Å, 1 Zn at 1.99 Å, 1 Mg at 2.01 Å, 1 W at 2.11 Å
O ×1 at 0.6138 0.2641 0.2324; neighbours 1 Zn at 1.93 Å, 1 Mg at 2.09 Å, 1 W at 2.09 Å, 1 Co at 2.16 Å
O ×1 at 0.2071 0.9778 0.2027; neighbours 1 W at 1.92 Å, 1 Zn at 1.95 Å, 1 Co at 2.10 Å
O ×1 at 0.7803 0.0329 0.7710; neighbours 1 W at 1.86 Å, 1 Mg at 1.94 Å, 1 Zn at 2.01 Å
O ×1 at 0.4019 0.7096 0.7036; neighbours 2 Zn at 1.93–2.11 Å, 1 W at 2.04 Å, 1 Mg at 2.07 Å
Volume 127.4 Å³ per formula unit, formation energy -1840 kJ/mol

### MgZn2CoWO6
Space group P1 (No. 1), 11 atoms in the conventional cell
Cell: a = 5.068 Å, b = 5.082 Å, c = 5.815 Å, α = 89.52 °, β = 65.66 °, γ = 64.70 °
Mg ×1 at 0.2782 0.3317 0.1018; neighbours 5 O at 1.94–2.32 Å
Zn ×1 at 0.6248 0.2040 0.5473; neighbours 5 O at 2.00–2.13 Å
Zn ×1 at 0.4568 0.7316 0.3344; neighbours 4 O at 1.93–2.03 Å
Co ×1 at 0.8003 0.6787 0.8096; neighbours 3 O at 1.90–2.05 Å, 1 W at 2.46 Å
W ×1 at 0.9832 0.9797 0.9726; neighbours 6 O at 1.94–2.10 Å, 1 Co at 2.46 Å
O ×1 at 0.1537 0.7505 0.1941; neighbours 1 W at 1.95 Å, 1 Mg at 1.95 Å, 1 Zn at 1.98 Å
O ×1 at 0.7814 0.2838 0.8090; neighbours 1 W at 1.94 Å, 1 Co at 2.05 Å, 1 Zn at 2.10 Å, 1 Mg at 2.32 Å
O ×1 at 0.2271 0.6421 0.6812; neighbours 1 Co at 1.90 Å, 1 W at 1.96 Å, 2 Zn at 2.03–2.13 Å
O ×1 at 0.4104 0.0096 0.8102; neighbours 1 Co at 1.97 Å, 1 Zn at 2.00 Å, 1 Mg at 2.04 Å, 1 W at 2.05 Å
O ×1 at 0.5331 0.0703 0.2640; neighbours 2 Zn at 1.93–2.08 Å, 1 Mg at 1.96 Å, 1 W at 2.05 Å
O ×1 at 0.8514 0.3453 0.2376; neighbours 1 Mg at 1.94 Å, 2 Zn at 1.98–2.01 Å, 1 W at 2.10 Å
Volume 120.8 Å³ per formula unit, formation energy -1924 kJ/mol